Crystal structures (calculated, ±0.05 eV/atom)

TaSe3
Space group P2_1/m (No. 11), 24 atoms in the conventional cell
Cell: a = 9.962 Å, b = 3.473 Å, c = 15.455 Å, β = 107.98 °
Ta ×2 at 0.0349 0.7500 0.8824; neighbours 8 Se at 2.62–2.73 Å
Ta ×2 at 0.6097 0.2500 0.7945; neighbours 8 Se at 2.62–2.95 Å
Ta ×2 at 0.3332 0.7500 0.5388; neighbours 8 Se at 2.62–2.74 Å
Se ×2 at 0.8751 0.2500 0.9332; neighbours 4 Ta at 2.63–2.84 Å
Se ×2 at 0.2461 0.2500 0.9137; neighbours 2 Se at 2.49–2.69 Å, 2 Ta at 2.65 Å
Se ×2 at 0.0631 0.2500 0.7618; neighbours 1 Se at 2.49 Å, 2 Ta at 2.62 Å
Se ×2 at 0.5787 0.7500 0.9143; neighbours 2 Ta at 2.62 Å, 1 Se at 2.69 Å
Se ×2 at 0.4038 0.7500 0.7236; neighbours 3 Ta at 2.65–2.72 Å
Se ×2 at 0.7775 0.7500 0.7524; neighbours 3 Ta at 2.63–2.73 Å
Se ×2 at 0.1578 0.2500 0.5747; neighbours 1 Se at 2.37 Å, 2 Ta at 2.64 Å
Se ×2 at 0.5386 0.2500 0.5943; neighbours 4 Ta at 2.62–2.95 Å
Se ×2 at 0.1705 0.2500 0.4238; neighbours 1 Se at 2.37 Å, 2 Ta at 2.65 Å
Volume 84.8 Å³ per formula unit, formation energy -0.761 eV/atom

---

HfVSi
Space group P4/nmm (No. 129), 6 atoms in the conventional cell, origin choice 2
Cell: a = 3.653 Å, c = 7.130 Å
Hf ×2 at 0.2500 0.2500 0.3605; neighbours 5 Si at 2.70–2.79 Å, 4 V at 3.15 Å, 8 Hf at 3.26–3.65 Å
V ×2 at 0.2500 0.7500 0.0000; neighbours 4 Si at 2.54 Å, 8 V at 2.58–3.65 Å, 4 Hf at 3.15 Å
Si ×2 at 0.2500 0.2500 0.7517; neighbours 4 V at 2.54 Å, 5 Hf at 2.70–2.79 Å
Volume 47.6 Å³ per formula unit, formation energy -0.771 eV/atom

---

YSi
Space group Cmcm (No. 63), 8 atoms in the conventional cell
Cell: a = 4.252 Å, b = 10.491 Å, c = 3.817 Å
Y ×4 at 0.5000 0.3593 0.2500; neighbours 7 Si at 2.94–3.12 Å, 10 Y at 3.52–4.25 Å
Si ×4 at 0.5000 0.0763 0.2500; neighbours 2 Si at 2.49 Å, 7 Y at 2.94–3.12 Å
Volume 42.6 Å³ per formula unit, formation energy -0.915 eV/atom

---

NaMnF3
Space group Pnma (No. 62), 20 atoms in the conventional cell
Cell: a = 5.722 Å, b = 7.934 Å, c = 5.486 Å
Na ×4 at 0.9408 0.7500 0.4827; neighbours 8 F at 2.27–2.85 Å
Mn ×4 at 0.5000 0.5000 0.5000; neighbours 6 F at 2.09–2.12 Å
F ×4 at 0.5553 0.7500 0.6220; neighbours 2 Mn at 2.12 Å, 2 Na at 2.27–2.33 Å
F ×8 at 0.3044 0.4354 0.8090; neighbours 2 Mn at 2.09 Å, 3 Na at 2.28–2.85 Å
Volume 62.3 Å³ per formula unit, formation energy -3.005 eV/atom

---

K6Ti2S6O
Space group P2_1/c (No. 14), 60 atoms in the conventional cell
Cell: a = 13.219 Å, b = 10.266 Å, c = 12.861 Å, β = 105.50 °
K ×4 at 0.0077 0.6581 0.3976; neighbours 6 S at 3.18–3.79 Å
K ×4 at 0.4675 0.8308 0.3972; neighbours 1 O at 2.89 Å, 5 S at 3.25–3.76 Å
K ×4 at 0.5937 0.9535 0.1732; neighbours 6 S at 3.09–3.49 Å
K ×4 at 0.7984 0.7378 0.0633; neighbours 5 S at 3.11–3.28 Å
K ×4 at 0.7150 0.2838 0.4144; neighbours 1 O at 2.82 Å, 6 S at 3.16–3.74 Å
K ×4 at 0.9156 0.4776 0.8380; neighbours 6 S at 3.04–3.59 Å
Ti ×4 at 0.3397 0.3921 0.7167; neighbours 1 O at 1.85 Å, 3 S at 2.23–2.26 Å
Ti ×4 at 0.8202 0.1320 0.7050; neighbours 1 O at 1.84 Å, 3 S at 2.23–2.27 Å
S ×4 at 0.5077 0.6495 0.1574; neighbours 1 Ti at 2.26 Å, 6 K at 3.16–3.76 Å
S ×4 at 0.1441 0.9432 0.4453; neighbours 1 Ti at 2.25 Å, 5 K at 3.08–3.41 Å
S ×4 at 0.0332 0.8530 0.1552; neighbours 1 Ti at 2.27 Å, 7 K at 3.22–3.79 Å
S ×4 at 0.2456 0.8315 0.8351; neighbours 1 Ti at 2.23 Å, 6 K at 3.04–3.59 Å
S ×4 at 0.3765 0.4266 0.5596; neighbours 1 Ti at 2.23 Å, 5 K at 3.11–3.31 Å
S ×4 at 0.7776 0.7712 0.3038; neighbours 1 Ti at 2.25 Å, 5 K at 3.12–3.28 Å
O ×4 at 0.7141 0.0442 0.7432; neighbours 2 Ti at 1.84 Å, 2 K at 2.82–2.89 Å
Volume 420.5 Å³ per formula unit, formation energy -1.696 eV/atom

---

CrO2
Space group Pnma (No. 62), 12 atoms in the conventional cell
Cell: a = 9.179 Å, b = 2.922 Å, c = 4.558 Å
Cr ×4 at 0.6372 0.7500 0.0014; neighbours 6 O at 1.85–1.93 Å
O ×4 at 0.2819 0.7500 0.7815; neighbours 3 Cr at 1.85–1.91 Å
O ×4 at 0.4581 0.7500 0.1983; neighbours 3 Cr at 1.87–1.93 Å
Volume 30.6 Å³ per formula unit, formation energy -1.948 eV/atom